# Crystal structures of BaClO3 (computed, ±0.8 kcal/mol)

1) C2/m, 102.6 Å³ per formula unit, energy above the lowest 0.0 kcal/mol; a = 7.553 Å, b = 5.875 Å, c = 9.491 Å, β = 102.9 °
   Ba: 8 O at 2.72–3.59 Å, 4 Cl at 3.12–3.20 Å
   Cl: 4 Ba at 3.12–3.20 Å
   O: 1 to 2 O at 1.34 Å, 2 to 4 Ba at 2.72–3.59 Å

2) P1, 98.2 Å³ per formula unit, energy above the lowest 7.2 kcal/mol; a = 4.991 Å, b = 5.212 Å, c = 8.078 Å, α = 98.8 °, β = 104.3 °, γ = 99.7 °
   Ba: 9 O at 2.71–3.48 Å, 4 Cl at 3.00–4.04 Å
   Cl: 0 to 1 O at 1.69 Å, 3 to 5 Ba at 3.00–4.04 Å
   O: 0 to 2 O at 1.31–1.40 Å, 2 to 4 Ba at 2.71–3.48 Å, 0 to 1 Cl at 1.69 Å

3) P2_1/m, 94.6 Å³ per formula unit, energy above the lowest 20.2 kcal/mol; a = 4.019 Å, b = 4.020 Å, c = 11.711 Å, β = 90.4 °
   Ba: 11 O at 2.63–3.60 Å, 4 Cl at 3.37–3.96 Å
   Cl: 1 O at 1.70 Å, 4 Ba at 3.37–3.96 Å
   O: 0 to 1 O at 1.31 Å, 3 to 4 Ba at 2.63–3.60 Å, 0 to 1 Cl at 1.70 Å

# Crystal structures of BaCo2GdO5 (±7 meV/atom)

A) P4/mmm, 113.5 Å³ per formula unit, relative energy 0 meV/atom; a = 3.898 Å, c = 7.469 Å
   Ba (0.000, 0.000, 0.000): 12 O at 2.76–3.02 Å
   Gd (0.000, 0.000, 0.500): 8 O at 2.41 Å
   Co (0.500, 0.500, 0.257): 5 O at 1.92–1.99 Å
   O (0.500, 0.500, 0.000): 2 Co at 1.92 Å, 4 Ba at 2.76 Å
   O (0.500, 0.000, 0.309): 2 Co at 1.99 Å, 2 Gd at 2.41 Å, 2 Ba at 3.02 Å
B) P4mm, 113.7 Å³ per formula unit, relative energy 0 meV/atom; a = 3.902 Å, c = 7.469 Å
   Ba (0.000, 0.000, 0.995): 12 O at 2.76–3.07 Å
   Gd (0.000, 0.000, 0.499): 8 O at 2.40–2.43 Å
   Co (0.500, 0.500, 0.738): 5 O at 1.98 Å
   Co (0.500, 0.500, 0.252): 5 O at 1.86–2.00 Å
   O (0.500, 0.500, 0.003): 2 Co at 1.86–1.98 Å, 4 Ba at 2.76 Å
   O (0.500, 0.000, 0.694): 2 Co at 1.98 Å, 2 Gd at 2.43 Å, 2 Ba at 2.98 Å
   O (0.500, 0.000, 0.312): 2 Co at 2.00 Å, 2 Gd at 2.40 Å, 2 Ba at 3.07 Å

# Crystal structures of BaCo2NdO5

1) P4mm, 116.1 Å³ per formula unit, energy above the lowest 0 meV/atom
   Ba: 12 O at 2.78–3.07 Å
   Nd: 8 O at 2.44–2.47 Å
   Co: 5 O at 1.98 Å
   Co: 5 O at 1.83–2.02 Å
   O: 2 Co at 1.99 Å, 2 Nd at 2.47 Å, 2 Ba at 2.97 Å
   O: 2 Co at 2.02 Å, 2 Nd at 2.44 Å, 2 Ba at 3.07 Å
   O: 2 Co at 1.83–1.98 Å, 4 Ba at 2.78 Å
2) P4/mmm, 115.8 Å³ per formula unit, energy above the lowest 0 meV/atom
   Ba: 12 O at 2.78–3.02 Å
   Nd: 8 O at 2.45 Å
   Co: 5 O at 1.91–2.00 Å
   O: 2 Co at 2.00 Å, 2 Nd at 2.45 Å, 2 Ba at 3.02 Å
   O: 2 Co at 1.91 Å, 4 Ba at 2.78 Å

# Crystal structures of BaCo3La2O9 (±2 kcal/mol)

A) P-3m1, 170.7 Å³ per formula unit, relative energy 3.4 kcal/mol; a = 5.439 Å, c = 6.661 Å
   Ba: 12 O at 2.72–2.81 Å
   La: 12 O at 2.60–2.75 Å
   Co: 6 O at 1.90–1.97 Å
   O: 2 Co at 1.90–1.97 Å, 2 to 3 La at 2.60–2.75 Å, 1 to 2 Ba at 2.72–2.81 Å
B) P-3, 172.2 Å³ per formula unit, relative energy 0.4 kcal/mol; a = 5.477 Å, c = 13.247 Å
   Ba: 12 O at 2.64–2.84 Å
   La: 12 O at 2.49–2.99 Å
   Co: 6 O at 1.89–2.01 Å
   O: 2 Co at 1.89–2.01 Å, 1 to 2 Ba at 2.64–2.84 Å, 2 to 3 La at 2.49–2.99 Å
C) P-1, 172.5 Å³ per formula unit, relative energy 0.0 kcal/mol; a = 5.442 Å, b = 5.464 Å, c = 13.262 Å, α = 88.4 °, β = 88.3 °, γ = 61.1 °
   Ba: 12 O at 2.63–2.87 Å
   La: 12 O at 2.47–3.01 Å
   Co: 6 O at 1.86–2.05 Å
   O: 2 Co at 1.86–2.05 Å, 1 to 2 Ba at 2.63–2.87 Å, 2 to 3 La at 2.47–3.01 Å

# Crystal structures of BaCo4YO7 (±8 kJ/mol)

A) Cc, 176.0 Å³ per formula unit, energy above the lowest 7.6 kJ/mol; a = 6.280 Å, b = 10.998 Å, c = 10.192 Å, β = 90.0 °
   Ba: 12 O at 2.77–3.53 Å
   Y: 6 O at 2.21–2.34 Å
   Co: 4 O at 1.86–2.00 Å
   O: 2 to 4 Co at 1.86–2.00 Å, 0 to 1 Y at 2.21–2.34 Å, 0 to 2 Ba at 2.77–3.53 Å
B) Cc, 175.5 Å³ per formula unit, energy above the lowest 0.0 kJ/mol; a = 6.303 Å, b = 10.850 Å, c = 10.263 Å, β = 90.4 °
   Ba: 12 O at 2.71–3.59 Å
   Y: 6 O at 2.23–2.28 Å
   Co: 4 O at 1.84–1.99 Å
   O: 2 to 4 Co at 1.84–1.99 Å, 0 to 1 Y at 2.23–2.28 Å, 0 to 2 Ba at 2.71–3.59 Å

# Crystal structures of BaCoEr2O5 (±7 meV/atom)

A) Pnma, 121.1 Å³ per formula unit, relative energy 0 meV/atom
   Ba: 11 O at 2.70–3.25 Å
   Er: 7 O at 2.27–2.34 Å
   Er: 7 O at 2.28–2.35 Å
   Co: 5 O at 1.99–2.10 Å
   O: 1 Co at 1.99 Å, 2 Er at 2.29–2.32 Å, 3 Ba at 2.70–2.83 Å
   O: 1 Co at 2.10 Å, 3 Er at 2.31–2.35 Å, 2 Ba at 2.88–2.98 Å
   O: 1 Co at 2.02 Å, 3 Er at 2.27–2.34 Å, 2 Ba at 3.03–3.25 Å
B) Immm, 121.3 Å³ per formula unit, relative energy 17 meV/atom
   Ba: 10 O at 2.86–2.94 Å
   Er: 7 O at 2.22–2.39 Å
   Co: 6 O at 1.86–2.21 Å
   O: 1 Co at 2.21 Å, 3 Er at 2.22–2.39 Å, 2 Ba at 2.94 Å
   O: 2 Co at 1.86 Å, 2 Er at 2.32 Å, 2 Ba at 2.86 Å